## Crystal structures (computed, ±0.7 kcal/mol per atom)

### CoC2O6
Space group P2_1/m (No. 11), 18 atoms in the conventional cell
Cell: a = 4.475 Å, b = 8.765 Å, c = 4.990 Å, β = 100.89 °
Co ×2 at 0.2490 0.7500 0.8754
C ×4 at 0.2487 0.8363 0.3751
O ×4 at 0.2455 0.8999 0.1496
O ×4 at 0.2525 0.9000 0.6009
O ×2 at 0.6781 0.7500 0.9776
O ×2 at 0.8197 0.7500 0.7734
Volume 96.1 Å³ per formula unit, formation energy -198 kcal/mol

### CoC2O6
Space group P2_1/c (No. 14), 18 atoms in the conventional cell
Cell: a = 4.832 Å, b = 7.466 Å, c = 6.147 Å, β = 115.47 °
Co ×2 at 0.5000 0.0000 0.5000
C ×4 at 0.4035 0.2717 0.6248
O ×4 at 0.2116 0.1416 0.5588
O ×4 at 0.3420 0.4251 0.6857
O ×4 at 0.3465 0.7347 0.8900
Volume 100.1 Å³ per formula unit, formation energy -232 kcal/mol

### CoCO3
Space group C2/c (No. 15), 20 atoms in the conventional cell
Cell: a = 5.652 Å, b = 4.526 Å, c = 7.834 Å, β = 106.69 °
Co ×4 at 0.0000 0.0000 0.0000
C ×4 at 0.0000 0.4516 0.7500
O ×8 at 0.8789 0.4117 0.1102
O ×4 at 0.0000 0.1662 0.7500
Volume 48.0 Å³ per formula unit, formation energy -162 kcal/mol

## Crystal structures (±0.03 eV/atom)

### Co2C2O7
Space group C2 (No. 5), 66 atoms in the conventional cell
Cell: a = 14.078 Å, b = 7.921 Å, c = 8.362 Å, β = 91.77 °
Co ×4 at 0.5125 0.4958 0.7057; neighbours 4 O at 1.72–1.91 Å
Co ×4 at 0.8338 0.4798 0.1318; neighbours 4 O at 1.72–1.94 Å
Co ×4 at 0.8410 0.4992 0.7226; neighbours 4 O at 1.77–1.89 Å
C ×4 at 0.5128 0.8511 0.7114; neighbours 3 O at 1.28 Å
C ×4 at 0.8408 0.8404 0.7532; neighbours 3 O at 1.27–1.29 Å
C ×4 at 0.6759 0.3195 0.7673; neighbours 3 O at 1.27–1.30 Å
O ×2 at 0.5000 0.4894 0.5000; neighbours 2 Co at 1.72 Å
O ×4 at 0.9458 0.2169 0.2358; neighbours 1 C at 1.28 Å, 1 Co at 1.91 Å
O ×4 at 0.9297 0.3449 0.6422; neighbours 1 C at 1.29 Å, 1 Co at 1.89 Å
O ×4 at 0.9443 0.4922 0.2702; neighbours 1 C at 1.28 Å, 1 Co at 1.91 Å
O ×4 at 0.8596 0.4891 0.9328; neighbours 2 Co at 1.72–1.77 Å
O ×4 at 0.8767 0.7212 0.6689; neighbours 1 C at 1.29 Å, 1 Co at 1.89 Å
O ×4 at 0.7431 0.3213 0.1960; neighbours 1 C at 1.28 Å, 1 Co at 1.88 Å
O ×4 at 0.9092 0.8373 0.1878; neighbours 1 C at 1.27 Å, 1 Co at 1.88 Å
O ×4 at 0.8887 0.9722 0.7872; neighbours 1 C at 1.27 Å, 1 Co at 1.90 Å
O ×4 at 0.7754 0.6895 0.1961; neighbours 1 C at 1.27 Å, 1 Co at 1.94 Å
O ×4 at 0.7134 0.4389 0.6837; neighbours 1 C at 1.30 Å, 1 Co at 1.88 Å
Volume 155.3 Å³ per formula unit, formation energy -1.192 eV/atom

### Co4PbC16O16
Space group Pccn (No. 56), 148 atoms in the conventional cell
Cell: a = 11.863 Å, b = 12.107 Å, c = 16.833 Å
Co ×8 at 0.2293 0.9315 0.5114; neighbours 4 C at 1.79 Å, 1 Pb at 2.72 Å
Co ×8 at 0.9365 0.2710 0.6763; neighbours 4 C at 1.79–1.81 Å, 1 Pb at 2.73 Å
Pb ×4 at 0.7500 0.2500 0.0825; neighbours 4 Co at 2.72 Å
C ×8 at 0.2768 0.4915 0.9256; neighbours 1 O at 1.14 Å, 1 Co at 1.81 Å
C ×8 at 0.2870 0.0517 0.0734; neighbours 1 O at 1.14 Å, 1 Co at 1.80 Å
C ×8 at 0.8366 0.3692 0.4274; neighbours 1 O at 1.14 Å, 1 Co at 1.80 Å
C ×8 at 0.6535 0.3570 0.2356; neighbours 1 O at 1.14 Å, 1 Co at 1.79 Å
C ×8 at 0.4430 0.2833 0.2419; neighbours 1 O at 1.13 Å, 1 Co at 1.81 Å
C ×8 at 0.4146 0.6124 0.5207; neighbours 1 O at 1.14 Å, 1 Co at 1.79 Å
C ×8 at 0.9338 0.3774 0.1821; neighbours 1 O at 1.14 Å, 1 Co at 1.80 Å
C ×8 at 0.0010 0.3328 0.5905; neighbours 1 O at 1.14 Å, 1 Co at 1.80 Å
O ×8 at 0.8683 0.7900 0.7163; neighbours 1 C at 1.13 Å
O ×8 at 0.2938 0.5855 0.7254; neighbours 1 C at 1.14 Å
O ×8 at 0.1915 0.0618 0.8744; neighbours 1 C at 1.14 Å
O ×8 at 0.0603 0.9713 0.3125; neighbours 1 C at 1.14 Å
O ×8 at 0.2035 0.1274 0.6129; neighbours 1 C at 1.14 Å
O ×8 at 0.4040 0.8354 0.6145; neighbours 1 C at 1.14 Å
O ×8 at 0.4546 0.1268 0.5378; neighbours 1 C at 1.14 Å
O ×8 at 0.5073 0.8646 0.0293; neighbours 1 C at 1.14 Å
Volume 604.4 Å³ per formula unit, formation energy -0.716 eV/atom

### RbCoC4O4
Space group C2/c (No. 15), 80 atoms in the conventional cell
Cell: a = 21.796 Å, b = 5.911 Å, c = 13.992 Å, β = 125.23 °
Rb ×8 at 0.6750 0.5534 0.5644; neighbours 7 O at 2.85–3.74 Å
Co ×8 at 0.8766 0.7043 0.2394; neighbours 4 C at 1.76–1.78 Å
C ×8 at 0.3125 0.4227 0.1573; neighbours 1 O at 1.16 Å, 1 Co at 1.76 Å
C ×8 at 0.3509 0.0031 0.3029; neighbours 1 O at 1.16 Å, 1 Co at 1.76 Å
C ×8 at 0.9637 0.8331 0.3480; neighbours 1 O at 1.15 Å, 1 Co at 1.78 Å
C ×8 at 0.8947 0.5369 0.1529; neighbours 1 O at 1.15 Å, 1 Co at 1.78 Å
O ×8 at 0.2728 0.5716 0.1012; neighbours 1 C at 1.16 Å, 2 Rb at 2.91–3.12 Å
O ×8 at 0.3334 0.8627 0.3407; neighbours 1 C at 1.16 Å, 3 Rb at 2.85–3.74 Å
O ×8 at 0.0208 0.9147 0.4168; neighbours 1 C at 1.15 Å, 1 Rb at 2.87 Å
O ×8 at 0.9071 0.4218 0.0994; neighbours 1 C at 1.15 Å, 1 Rb at 2.91 Å
Volume 184.1 Å³ per formula unit, formation energy -0.914 eV/atom

### Co6C13S2O12
Space group Cc (No. 9), 132 atoms in the conventional cell
Cell: a = 15.969 Å, b = 9.222 Å, c = 15.651 Å, β = 116.81 °
Co ×4 at 0.8150 0.1438 0.6524; neighbours 3 C at 1.79–1.93 Å, 1 S at 2.19 Å, 2 Co at 2.41 Å
Co ×4 at 0.2087 0.3952 0.9657; neighbours 3 C at 1.80–1.93 Å, 1 S at 2.18 Å, 2 Co at 2.41 Å
Co ×4 at 0.3444 0.1088 0.1232; neighbours 3 C at 1.80–1.92 Å, 1 S at 2.18 Å, 2 Co at 2.41 Å
Co ×4 at 0.7359 0.6469 0.9363; neighbours 3 C at 1.80–1.93 Å, 1 S at 2.18 Å, 2 Co at 2.41 Å
Co ×4 at 0.8401 0.8354 0.9361; neighbours 3 C at 1.79–1.92 Å, 1 S at 2.19 Å, 2 Co at 2.41 Å
Co ×4 at 0.4470 0.3003 0.1227; neighbours 3 C at 1.80–1.93 Å, 1 S at 2.18 Å, 2 Co at 2.41 Å
C ×4 at 0.5080 0.4710 0.1594; neighbours 1 O at 1.14 Å, 1 Co at 1.80 Å
C ×4 at 0.7576 0.4882 0.6435; neighbours 1 O at 1.14 Å, 1 Co at 1.80 Å
C ×4 at 0.6018 0.1250 0.4765; neighbours 1 O at 1.14 Å, 1 Co at 1.80 Å
C ×4 at 0.9133 0.2606 0.3942; neighbours 1 O at 1.14 Å, 1 Co at 1.81 Å
C ×4 at 0.7828 0.5005 0.8952; neighbours 1 O at 1.14 Å, 1 Co at 1.80 Å
C ×4 at 0.6332 0.4454 0.4286; neighbours 1 O at 1.14 Å, 1 Co at 1.80 Å
C ×4 at 0.2068 0.5907 0.9599; neighbours 1 O at 1.14 Å, 1 Co at 1.80 Å
C ×4 at 0.7273 0.1653 0.6947; neighbours 1 O at 1.14 Å, 1 Co at 1.81 Å
C ×4 at 0.8290 0.9520 0.6715; neighbours 1 O at 1.14 Å, 1 Co at 1.79 Å
C ×4 at 0.5349 0.2043 0.1033; neighbours 1 O at 1.14 Å, 1 Co at 1.80 Å
C ×4 at 0.8150 0.2269 0.5394; neighbours 6 Co at 1.92 Å
C ×4 at 0.9100 0.5467 0.6165; neighbours 1 O at 1.14 Å, 1 Co at 1.81 Å
C ×4 at 0.3813 0.5171 0.9387; neighbours 1 O at 1.14 Å, 1 Co at 1.79 Å
S ×4 at 0.4368 0.2301 0.2508; neighbours 3 Co at 2.18 Å
S ×4 at 0.6936 0.1825 0.3279; neighbours 3 Co at 2.18 Å
O ×4 at 0.0350 0.3657 0.9852; neighbours 1 C at 1.14 Å
O ×4 at 0.0478 0.0766 0.1881; neighbours 1 C at 1.14 Å
O ×4 at 0.6744 0.1738 0.7246; neighbours 1 C at 1.14 Å
O ×4 at 0.8356 0.1708 0.1819; neighbours 1 C at 1.14 Å
O ×4 at 0.2038 0.7141 0.9551; neighbours 1 C at 1.14 Å
O ×4 at 0.5689 0.4928 0.9227; neighbours 1 C at 1.14 Å
O ×4 at 0.3116 0.0902 0.3666; neighbours 1 C at 1.14 Å
O ×4 at 0.0906 0.3533 0.5890; neighbours 1 C at 1.14 Å
O ×4 at 0.9596 0.6784 0.8682; neighbours 1 C at 1.14 Å
O ×4 at 0.4059 0.3661 0.4420; neighbours 1 C at 1.14 Å
O ×4 at 0.7032 0.5523 0.6564; neighbours 1 C at 1.14 Å
O ×4 at 0.9516 0.6453 0.6140; neighbours 1 C at 1.14 Å
Volume 514.3 Å³ per formula unit, formation energy -0.604 eV/atom

### CoC3SbO3
Space group I4_1/amd (No. 141), 128 atoms in the conventional cell, origin choice 2
Cell: a = 14.517 Å, c = 10.165 Å
Co ×16 at 0.0000 0.6061 0.2680; neighbours 3 C at 1.80 Å, 3 Sb at 2.64 Å
Sb ×16 at 0.1093 0.2500 0.7631; neighbours 3 Co at 2.64 Å, 3 Sb at 3.17–3.19 Å
C ×16 at 0.1303 0.2500 0.1943; neighbours 1 O at 1.14 Å, 1 Co at 1.80 Å
C ×32 at 0.9050 0.4721 0.7538; neighbours 1 O at 1.14 Å, 1 Co at 1.80 Å
O ×16 at 0.0000 0.6218 0.5565; neighbours 1 C at 1.14 Å
O ×32 at 0.1521 0.0255 0.2346; neighbours 1 C at 1.14 Å
Volume 133.9 Å³ per formula unit, formation energy -0.656 eV/atom

### Co3C9SeO9
Space group P-1 (No. 2), 44 atoms in the conventional cell
Cell: a = 7.889 Å, b = 8.647 Å, c = 11.190 Å, α = 86.17 °, β = 79.13 °, γ = 68.84 °
Co ×2 at 0.9601 0.2745 0.3097; neighbours 3 C at 1.79–1.82 Å, 1 Se at 2.27 Å
Co ×2 at 0.8586 0.0629 0.2083; neighbours 3 C at 1.80–1.82 Å, 1 Se at 2.27 Å
Co ×2 at 0.6361 0.3780 0.2351; neighbours 3 C at 1.79–1.82 Å, 1 Se at 2.27 Å
C ×2 at 0.8680 0.2312 0.4620; neighbours 1 O at 1.14 Å, 1 Co at 1.79 Å
C ×2 at 0.4987 0.3611 0.3791; neighbours 1 O at 1.14 Å, 1 Co at 1.79 Å
C ×2 at 0.7573 0.9929 0.3491; neighbours 1 O at 1.14 Å, 1 Co at 1.80 Å
C ×2 at 0.2031 0.1438 0.2940; neighbours 1 O at 1.14 Å, 1 Co at 1.82 Å
C ×2 at 0.9751 0.4749 0.3302; neighbours 1 O at 1.14 Å, 1 Co at 1.81 Å
C ×2 at 0.6098 0.5960 0.2379; neighbours 1 O at 1.14 Å, 1 Co at 1.82 Å
C ×2 at 0.4835 0.3735 0.1328; neighbours 1 O at 1.14 Å, 1 Co at 1.82 Å
C ×2 at 0.7388 0.0085 0.1035; neighbours 1 O at 1.14 Å, 1 Co at 1.82 Å
C ×2 at 0.0817 0.8946 0.1799; neighbours 1 O at 1.14 Å, 1 Co at 1.82 Å
Se ×2 at 0.9177 0.2832 0.1139; neighbours 3 Co at 2.27 Å
O ×2 at 0.8101 0.2039 0.5593; neighbours 1 C at 1.14 Å
O ×2 at 0.4064 0.3559 0.4700; neighbours 1 C at 1.14 Å
O ×2 at 0.6970 0.9447 0.4380; neighbours 1 C at 1.14 Å
O ×2 at 0.3571 0.0693 0.2831; neighbours 1 C at 1.14 Å
O ×2 at 0.9931 0.5970 0.3449; neighbours 1 C at 1.14 Å
O ×2 at 0.5985 0.7309 0.2384; neighbours 1 C at 1.14 Å
O ×2 at 0.3843 0.3747 0.0704; neighbours 1 C at 1.14 Å
O ×2 at 0.6693 0.9695 0.0366; neighbours 1 C at 1.14 Å
O ×2 at 0.2172 0.7849 0.1597; neighbours 1 C at 1.14 Å
Volume 349.5 Å³ per formula unit, formation energy -0.700 eV/atom

### Co3C2Se2O10
Space group C2/m (No. 12), 34 atoms in the conventional cell
Cell: a = 9.134 Å, b = 6.485 Å, c = 7.740 Å, β = 116.93 °
Co ×2 at 0.5000 0.0000 0.5000; neighbours 6 O at 2.05–2.22 Å
Co ×4 at 0.1912 0.0000 0.6810; neighbours 6 O at 2.04–2.16 Å
C ×4 at 0.9567 0.5000 0.0663; neighbours 2 O at 1.24–1.26 Å, 1 C at 1.55 Å
Se ×4 at 0.6588 0.5000 0.2403; neighbours 3 O at 1.69–1.71 Å
O ×4 at 0.6962 0.0000 0.0150; neighbours 1 C at 1.24 Å, 1 Co at 2.10 Å
O ×4 at 0.9416 0.0000 0.6229; neighbours 1 Se at 1.69 Å, 2 Co at 2.10 Å
O ×4 at 0.4488 0.0000 0.7537; neighbours 1 C at 1.26 Å, 2 Co at 2.16–2.22 Å
O ×8 at 0.8027 0.6881 0.3453; neighbours 1 Se at 1.71 Å, 2 Co at 2.04–2.05 Å
Volume 204.4 Å³ per formula unit, formation energy -1.208 eV/atom

### Co2SnC8SeO8
Space group Fddd (No. 70), 320 atoms in the conventional cell, origin choice 2
Cell: a = 12.367 Å, b = 20.685 Å, c = 21.476 Å
Co ×32 at 0.1269 0.8781 0.7727; neighbours 4 C at 1.79–1.81 Å, 1 Sn at 2.59 Å
Sn ×16 at 0.7372 0.8750 0.3750; neighbours 2 Se at 2.56 Å, 2 Co at 2.59 Å
C ×32 at 0.0393 0.9333 0.8138; neighbours 1 O at 1.14 Å, 1 Co at 1.80 Å
C ×32 at 0.2455 0.9148 0.7380; neighbours 1 O at 1.14 Å, 1 Co at 1.81 Å
C ×32 at 0.1218 0.7925 0.7845; neighbours 1 O at 1.14 Å, 1 Co at 1.79 Å
C ×32 at 0.0511 0.8760 0.7008; neighbours 1 O at 1.14 Å, 1 Co at 1.81 Å
Se ×16 at 0.8750 0.7825 0.3750; neighbours 2 Sn at 2.56 Å
O ×32 at 0.4829 0.4686 0.8384; neighbours 1 C at 1.14 Å
O ×32 at 0.3168 0.9387 0.7137; neighbours 1 C at 1.14 Å
O ×32 at 0.1170 0.7376 0.7898; neighbours 1 C at 1.14 Å
O ×32 at 0.0054 0.8737 0.6550; neighbours 1 C at 1.14 Å
Volume 343.3 Å³ per formula unit, formation energy -0.714 eV/atom